Relaxed crystal structure (calculated, from a machine-learned potential, ±0.7 kcal/mol per atom)

### MgMn5TiP6O24
Space group P1 (No. 1), 37 atoms in the conventional cell
Cell: a = 8.362 Å, b = 8.516 Å, c = 8.551 Å, α = 118.75 °, β = 119.03 °, γ = 90.88 °
Mg ×1 at 0.2425 0.1277 0.5081
Ti ×1 at 0.8348 0.1538 0.2869
Mn ×1 at 0.9796 0.9925 0.9649
Mn ×1 at 0.3553 0.6410 0.2845
Mn ×1 at 0.5102 0.5142 0.0117
Mn ×1 at 0.1475 0.8454 0.7044
Mn ×1 at 0.6581 0.3618 0.7259
P ×1 at 0.4300 0.9583 0.2194
P ×1 at 0.7434 0.5540 0.5007
P ×1 at 0.0573 0.2414 0.7823
P ×1 at 0.9758 0.7535 0.2043
P ×1 at 0.2427 0.4586 0.4980
P ×1 at 0.5396 0.0272 0.7972
O ×1 at 0.6970 0.5335 0.6381
O ×1 at 0.8858 0.2753 0.7887
O ×1 at 0.4342 0.0978 0.4183
O ×1 at 0.2418 0.9220 0.0255
O ×1 at 0.6145 0.0403 0.2401
O ×1 at 0.4546 0.7719 0.1998
O ×1 at 0.9002 0.7470 0.6418
O ×1 at 0.5731 0.5436 0.3068
O ×1 at 0.0931 0.8641 0.4500
O ×1 at 0.2420 0.4089 0.9453
O ×1 at 0.9372 0.9121 0.1594
O ×1 at 0.1581 0.5999 0.5932
O ×1 at 0.8118 0.3874 0.3938
O ×1 at 0.0929 0.0814 0.8196
O ×1 at 0.7856 0.6001 0.0802
O ×1 at 0.0188 0.1805 0.5579
O ×1 at 0.3978 0.4375 0.6769
O ×1 at 0.0920 0.2534 0.3329
O ×1 at 0.4953 0.2037 0.7962
O ×1 at 0.4092 0.9510 0.8376
O ×1 at 0.7497 0.0935 0.9979
O ×1 at 0.5301 0.8837 0.5991
O ×1 at 0.1108 0.6727 0.1392
O ×1 at 0.2995 0.4945 0.3727
Volume 441.5 Å³ per formula unit, formation energy -2163 kcal/mol

* * *

Relaxed crystal structures (±0.05 eV per atom)

MgNi2In
Space group Fm-3m (No. 225), 16 atoms in the conventional cell
Cell: a = 6.114 Å
Mg ×4 at 0.0000 0.0000 0.0000; neighbours 8 Ni at 2.65 Å, 6 In at 3.06 Å
In ×4 at 0.0000 0.0000 0.5000; neighbours 8 Ni at 2.65 Å, 6 Mg at 3.06 Å
Ni ×8 at 0.7500 0.2500 0.2500; neighbours 4 In at 2.65 Å, 4 Mg at 2.65 Å, 6 Ni at 3.06 Å
Volume 57.1 Å³ per formula unit, formation energy -0.99 eV per formula unit

---

Ba2MoO3F4
Space group Cc (No. 9), 40 atoms in the conventional cell
Cell: a = 11.320 Å, b = 9.365 Å, c = 7.165 Å, β = 126.18 °
Ba ×4 at 0.0588 0.6158 0.1801; neighbours 7 F at 2.66–2.96 Å, 3 O at 2.82–2.93 Å
Ba ×4 at 0.8518 0.1795 0.9965; neighbours 7 F at 2.59–3.38 Å, 5 O at 2.85–3.30 Å
Mo ×4 at 0.6736 0.4650 0.1179; neighbours 4 O at 1.72–2.02 Å, 2 F at 2.08–2.12 Å
O ×4 at 0.9980 0.9077 0.9998; neighbours 1 Mo at 1.72 Å, 3 Ba at 2.93–3.06 Å
O ×4 at 0.7748 0.3175 0.2855; neighbours 1 Mo at 1.74 Å, 3 Ba at 2.82–2.97 Å
O ×4 at 0.6881 0.5636 0.3812; neighbours 2 Mo at 1.82–2.02 Å, 2 Ba at 2.85–3.30 Å
F ×4 at 0.0571 0.3482 0.3026; neighbours 4 Ba at 2.59–2.77 Å
F ×4 at 0.8721 0.4181 0.7874; neighbours 1 Mo at 2.12 Å, 3 Ba at 2.66–2.96 Å
F ×4 at 0.0940 0.8325 0.4828; neighbours 1 Mo at 2.08 Å, 3 Ba at 2.80–3.38 Å
F ×4 at 0.2423 0.4644 0.1198; neighbours 4 Ba at 2.59–2.77 Å
Volume 153.3 Å³ per formula unit, formation energy -33.15 eV per formula unit

---

Zn3Ga2S6
Space group C2/c (No. 15), 44 atoms in the conventional cell
Cell: a = 9.722 Å, b = 14.289 Å, c = 6.765 Å, β = 104.09 °
Zn ×8 at 0.3878 0.9131 0.4860; neighbours 4 S at 2.36–2.46 Å
Zn ×4 at 0.5000 0.6881 0.7500; neighbours 4 S at 2.20–2.65 Å
Ga ×8 at 0.8321 0.1566 0.1457; neighbours 5 S at 2.27–2.62 Å
S ×8 at 0.5249 0.6103 0.0374; neighbours 1 Zn at 2.20 Å, 2 Ga at 2.27–2.35 Å
S ×8 at 0.3621 0.9330 0.8340; neighbours 1 Ga at 2.31 Å, 3 Zn at 2.41–2.46 Å
S ×8 at 0.7297 0.8039 0.2601; neighbours 2 Ga at 2.32–2.62 Å, 2 Zn at 2.36–2.65 Å
Volume 227.9 Å³ per formula unit, formation energy -7.51 eV per formula unit

---

Rb2H3PSeO8
Space group P1 (No. 1), 30 atoms in the conventional cell
Cell: a = 7.418 Å, b = 7.676 Å, c = 7.683 Å, α = 90.63 °, β = 90.65 °, γ = 100.28 °
Rb ×1 at 0.0961 0.2070 0.8139; neighbours 9 O at 2.85–3.21 Å
Rb ×1 at 0.3882 0.2889 0.3021; neighbours 9 O at 2.85–3.27 Å
Rb ×1 at 0.6194 0.7093 0.6954; neighbours 9 O at 2.84–3.42 Å
Rb ×1 at 0.9093 0.7922 0.1923; neighbours 9 O at 2.81–3.21 Å
P ×1 at 0.0920 0.7475 0.6956; neighbours 4 O at 1.48–1.59 Å
P ×1 at 0.8980 0.2564 0.2996; neighbours 4 O at 1.48–1.57 Å
H ×1 at 0.9965 0.4791 0.4893; neighbours 1 O at 1.04 Å
H ×1 at 0.2690 0.8987 0.5054; neighbours 1 O at 0.98 Å
H ×1 at 0.2172 0.6134 0.8987; neighbours 1 O at 0.99 Å
H ×1 at 0.5052 0.9722 0.0084; neighbours 1 O at 1.04 Å
H ×1 at 0.7805 0.3902 0.0868; neighbours 1 O at 1.01 Å
H ×1 at 0.7284 0.1132 0.5056; neighbours 1 O at 1.00 Å
Se ×1 at 0.3979 0.7550 0.2037; neighbours 4 O at 1.61–1.71 Å
Se ×1 at 0.5986 0.2435 0.8023; neighbours 4 O at 1.62–1.65 Å
O ×1 at 0.0090 0.3502 0.4574; neighbours 1 H at 1.04 Å, 1 P at 1.55 Å, 2 Rb at 3.07–3.18 Å
O ×1 at 0.0104 0.1771 0.1743; neighbours 1 P at 1.48 Å, 3 Rb at 2.85–2.94 Å
O ×1 at 0.2449 0.9055 0.6305; neighbours 1 H at 0.98 Å, 1 P at 1.59 Å, 2 Rb at 3.07–3.42 Å
O ×1 at 0.2043 0.6061 0.7709; neighbours 1 H at 0.99 Å, 1 P at 1.59 Å, 2 Rb at 3.05–3.10 Å
O ×1 at 0.3025 0.9101 0.2878; neighbours 1 Se at 1.62 Å, 2 Rb at 2.86–2.98 Å
O ×1 at 0.2471 0.5986 0.1149; neighbours 1 Se at 1.63 Å, 2 Rb at 3.12–3.19 Å
O ×1 at 0.5343 0.8488 0.0396; neighbours 1 H at 1.04 Å, 1 Se at 1.71 Å, 2 Rb at 2.96–3.11 Å
O ×1 at 0.5330 0.6750 0.3340; neighbours 1 Se at 1.61 Å, 3 Rb at 2.84–3.00 Å
O ×1 at 0.4734 0.3288 0.6640; neighbours 1 Se at 1.62 Å, 3 Rb at 2.85–3.03 Å
O ×1 at 0.4698 0.1492 0.9612; neighbours 1 Se at 1.65 Å, 2 Rb at 2.93–3.09 Å
O ×1 at 0.7551 0.4009 0.8880; neighbours 1 Se at 1.65 Å, 2 Rb at 3.11–3.21 Å
O ×1 at 0.7015 0.0955 0.7090; neighbours 1 Se at 1.64 Å, 2 Rb at 2.92–3.00 Å
O ×1 at 0.7947 0.3973 0.2183; neighbours 1 H at 1.01 Å, 1 P at 1.56 Å, 2 Rb at 3.01–3.06 Å
O ×1 at 0.7477 0.1081 0.3767; neighbours 1 H at 1.00 Å, 1 P at 1.57 Å, 2 Rb at 3.21–3.27 Å
O ×1 at 0.9894 0.8203 0.8355; neighbours 1 P at 1.48 Å, 3 Rb at 2.81–2.94 Å
O ×1 at 0.9864 0.6620 0.5387; neighbours 1 P at 1.51 Å, 2 Rb at 2.94–3.07 Å
Volume 215.2 Å³ per formula unit, formation energy -25.56 eV per formula unit